## Mixtures of solids and their lowest-energy products at 0 K (computed)

MgCl2 + Os: no products of lower energy found

2 Tc2O7 + 7 Sn ⟶ 4 Tc + 7 SnO2
Formation energies (eV): Tc2O7 -10.9796; Sn 0.0000; Tc 0.0000; SnO2 -5.9952.
ΔE = 4×(0.0000) + 7×(-5.9952) − 2×(-10.9796) − 7×(0.0000) ≈ -20.01 ± 0.5 eV

CaS + Lu: no products of lower energy found

PmI3 + Ta: no products of lower energy found
LuCl3 + 3 K -> Lu + 3 KCl   -357 ± 13 kJ/mol
TlI + Sn: no products of lower energy found

2 CuO + 4 Cs ⟶ Cu + Cs3O + CsCuO   -88 ± 4 kcal/mol
GeBr4 + KBr: no products of lower energy found
CF4 + CdF2: no products of lower energy found